Crystal structure (computed, ±0.7 kcal/mol per atom)

MgCl2O8
Space group P2_1/c (No. 14), 22 atoms in the conventional cell
Cell: a = 4.820 Å, b = 8.449 Å, c = 7.763 Å, β = 119.67 °
Mg ×2 at 0.5000 0.5000 0.5000
Cl ×4 at 0.8068 0.1707 0.7485
O ×4 at 0.7795 0.3394 0.7167
O ×4 at 0.5558 0.1209 0.7869
O ×4 at 0.1099 0.1428 0.9275
O ×4 at 0.7892 0.0906 0.5851
Volume 137.3 Å³ per formula unit, formation energy −146 kcal/mol